## A3X4Sn13 (Pm-3n), lattice parameter a in Å (computed, from a machine-learned potential, ±0.7%)

A \ X	Co	Rh	Ir
La	9.58	9.70	9.71
Pr	9.51	9.64	
Nd	9.50	9.63	9.65
Sm	9.47	9.61	
Eu		9.70	9.72

## AXGa (Pnma), lattice parameter a in Å

| A \ X | Ni | Pd | Pt |
| --- | --- | --- | --- |
| Ce |  | 7.05 | 7.10 |
| Pr |  | 7.09 | 7.10 |
| Nd | 7.02 | 7.05 | 7.06 |
| Sm | 6.90 | 6.99 | 6.99 |
| Tb | 6.83 | 6.90 | 6.89 |
| Dy | 6.79 | 6.86 | 6.85 |
| Ho | 6.75 | 6.81 | 6.81 |
| Er | 6.73 | 6.79 | 6.78 |
| Tm | 6.70 | 6.76 | 6.75 |
| Yb | 6.69 |  | 6.82 |
| Lu | 6.67 | 6.70 | 6.68 |

## AX4Al8 (I4/mmm), volume per formula unit in Å³ (±2%)

A \ X  Cr     Mn     Fe     Cu
Ce            205.5         200.4
Pr     206.2  206.6         200.1
Nd     205.4  205.7  193.5  199.3
Sm     204.0  203.9  191.9  198.0
Eu                   193.3  200.1
Gd     203.1         191.0  197.2
Tb     202.1  201.6  190.1  196.3
Dy     201.5  201.0  189.6  196.0
Ho     201.1  200.4  189.1  195.5
Er     200.6  199.8  188.6  195.1
Tm     200.3  199.4  188.3  194.9
Lu     199.4  198.1  187.4  194.3